Crystal structures (computed, ±1.2 kcal/mol per atom)

### CsU6F25
Space group P6_3/mmc (No. 194), 64 atoms in the conventional cell
Cell: a = 8.122 Å, c = 16.473 Å
Cs ×2; neighbours 12 F at 3.09–3.18 Å
U ×12; neighbours 9 F at 2.27–2.49 Å
F ×4; neighbours 3 U at 2.49 Å
F ×12; neighbours 2 U at 2.31 Å, 1 Cs at 3.09 Å
F ×12; neighbours 2 U at 2.28 Å, 1 Cs at 3.18 Å
F ×6; neighbours 2 U at 2.28 Å
F ×12; neighbours 2 U at 2.27 Å
F ×4; neighbours 3 U at 2.43 Å
Volume 470.6 Å³ per formula unit, formation energy -2924 kcal/mol

### Ba2CuH6
Space group Cmce (No. 64), 36 atoms in the conventional cell
Cell: a = 14.558 Å, b = 5.712 Å, c = 5.712 Å
Ba ×8; neighbours 12 H at 2.57–2.89 Å
Cu ×4; neighbours 6 H at 1.58–2.30 Å
H ×8; neighbours 4 Ba at 2.57 Å
H ×8; neighbours 1 Cu at 1.58 Å, 4 Ba at 2.89 Å
H ×8; neighbours 2 Cu at 1.74–2.30 Å, 4 Ba at 2.89 Å
Volume 118.7 Å³ per formula unit, formation energy -74 kcal/mol

### MgV4O7F5
Space group P1 (No. 1), 17 atoms in the conventional cell
Cell: a = 5.020 Å, b = 5.320 Å, c = 8.746 Å, α = 107.29 °, β = 90.34 °, γ = 117.13 °
Mg ×1; neighbours 3 O at 2.00–2.03 Å, 3 F at 2.00–2.06 Å
V ×1; neighbours 4 O at 1.67–1.99 Å, 2 F at 2.09–2.13 Å
V ×1; neighbours 4 O at 1.65–2.05 Å, 2 F at 2.07–2.20 Å
V ×1; neighbours 3 O at 1.62–1.99 Å, 3 F at 1.88–2.04 Å
V ×1; neighbours 3 O at 1.64–2.32 Å, 3 F at 1.92–2.06 Å
O ×1; neighbours 2 V at 1.67–2.32 Å, 1 Mg at 2.03 Å
O ×1; neighbours 2 V at 1.81–1.89 Å, 1 Mg at 2.03 Å
O ×1; neighbours 2 V at 1.62–2.05 Å
O ×1; neighbours 2 V at 1.83–1.86 Å, 1 Mg at 2.00 Å
O ×1; neighbours 2 V at 1.65–1.97 Å
O ×1; neighbours 2 V at 1.64–1.99 Å
O ×1; neighbours 2 V at 1.66–1.99 Å
F ×1; neighbours 2 V at 1.88–2.07 Å
F ×1; neighbours 2 V at 1.96–2.13 Å, 1 Mg at 2.06 Å
F ×1; neighbours 1 Mg at 2.01 Å, 2 V at 2.09–2.20 Å
F ×1; neighbours 1 Mg at 2.00 Å, 2 V at 2.03–2.06 Å
F ×1; neighbours 2 V at 1.92–2.04 Å
Volume 195.7 Å³ per formula unit, formation energy -1070 kcal/mol

### Sr3Ca5Mn7FeO24
Space group P1 (No. 1), 40 atoms in the conventional cell
Cell: a = 7.504 Å, b = 7.506 Å, c = 7.506 Å, α = 90.15 °, β = 90.03 °, γ = 90.03 °
Sr ×1; neighbours 12 O at 2.42–3.06 Å
Sr ×1; neighbours 12 O at 2.44–3.05 Å
Sr ×1; neighbours 12 O at 2.43–3.01 Å
Ca ×1; neighbours 12 O at 2.36–3.10 Å
Ca ×1; neighbours 12 O at 2.36–3.11 Å
Ca ×1; neighbours 12 O at 2.34–3.03 Å
Ca ×1; neighbours 12 O at 2.36–3.01 Å
Ca ×1; neighbours 12 O at 2.35–3.12 Å
Mn ×1; neighbours 6 O at 1.88–1.92 Å
Mn ×1; neighbours 6 O at 1.87–1.92 Å
Mn ×1; neighbours 6 O at 1.88–1.92 Å
Mn ×1; neighbours 6 O at 1.87–1.92 Å
Mn ×1; neighbours 6 O at 1.87–1.93 Å
Mn ×1; neighbours 6 O at 1.89–1.92 Å
Mn ×1; neighbours 6 O at 1.89–1.92 Å
Fe ×1; neighbours 6 O at 1.89–1.92 Å
O ×1; neighbours 1 Fe at 1.91 Å, 1 Mn at 1.91 Å, 2 Ca at 2.39–2.60 Å, 2 Sr at 2.65–3.03 Å
O ×1; neighbours 2 Mn at 1.90–1.93 Å, 2 Ca at 2.38–2.59 Å, 2 Sr at 2.66–3.05 Å
O ×1; neighbours 2 Mn at 1.92 Å, 2 Ca at 2.36–2.60 Å, 2 Sr at 2.65–3.05 Å
O ×1; neighbours 2 Mn at 1.92 Å, 2 Ca at 2.36–2.60 Å, 2 Sr at 2.65–3.06 Å
O ×1; neighbours 1 Mn at 1.87 Å, 1 Fe at 1.90 Å, 1 Sr at 2.45 Å, 3 Ca at 2.55–2.98 Å
O ×1; neighbours 2 Mn at 1.87–1.90 Å, 1 Sr at 2.44 Å, 3 Ca at 2.56–3.01 Å
O ×1; neighbours 2 Mn at 1.89–1.91 Å, 3 Ca at 2.37–3.11 Å, 1 Sr at 2.70 Å
O ×1; neighbours 2 Mn at 1.90 Å, 3 Ca at 2.36–3.12 Å, 1 Sr at 2.70 Å
O ×1; neighbours 1 Mn at 1.90 Å, 1 Fe at 1.92 Å, 3 Sr at 2.48–2.88 Å, 1 Ca at 2.60 Å
O ×1; neighbours 2 Mn at 1.91 Å, 3 Sr at 2.47–2.91 Å, 1 Ca at 2.60 Å
O ×1; neighbours 1 Mn at 1.87 Å, 1 Fe at 1.89 Å, 4 Ca at 2.39–3.08 Å
O ×1; neighbours 2 Mn at 1.88 Å, 4 Ca at 2.37–3.10 Å
O ×1; neighbours 2 Mn at 1.91 Å, 3 Sr at 2.45–2.65 Å, 1 Ca at 2.97 Å
O ×1; neighbours 2 Mn at 1.91 Å, 3 Sr at 2.44–2.64 Å, 1 Ca at 2.98 Å
O ×1; neighbours 2 Mn at 1.89 Å, 4 Ca at 2.36–3.10 Å
O ×1; neighbours 2 Mn at 1.88 Å, 4 Ca at 2.36–3.11 Å
O ×1; neighbours 1 Mn at 1.88 Å, 1 Fe at 1.90 Å, 3 Ca at 2.39–2.91 Å, 1 Sr at 2.91 Å
O ×1; neighbours 1 Mn at 1.89 Å, 1 Fe at 1.91 Å, 2 Ca at 2.45–2.80 Å, 2 Sr at 2.48–2.81 Å
O ×1; neighbours 2 Mn at 1.89 Å, 3 Ca at 2.36–3.03 Å, 1 Sr at 2.76 Å
O ×1; neighbours 2 Mn at 1.90 Å, 2 Sr at 2.43–2.63 Å, 2 Ca at 2.73–2.83 Å
O ×1; neighbours 2 Mn at 1.89 Å, 3 Ca at 2.34–2.92 Å, 1 Sr at 2.57 Å
O ×1; neighbours 2 Mn at 1.91 Å, 2 Ca at 2.37–2.48 Å, 2 Sr at 2.83–3.01 Å
O ×1; neighbours 2 Mn at 1.89 Å, 3 Ca at 2.42–2.93 Å, 1 Sr at 2.42 Å
O ×1; neighbours 2 Mn at 1.91 Å, 2 Ca at 2.35–2.83 Å, 2 Sr at 2.57–3.02 Å
Volume 422.7 Å³ per formula unit, formation energy -2286 kcal/mol